Relaxed crystal structures (calculated, from a machine-learned potential, ±3 kJ/mol per atom)

Cs2HgBiCl6
Space group Fm-3m (No. 225), 40 atoms in the conventional cell
Cell: a = 10.870 Å
Cs ×8 at 0.2500 0.2500 0.7500; neighbours 12 Cl at 3.84 Å
Hg ×4 at 0.0000 0.0000 0.5000; neighbours 6 Cl at 2.73 Å
Bi ×4 at 0.5000 0.0000 0.5000; neighbours 6 Cl at 2.71 Å
Cl ×24 at 0.7493 0.0000 0.5000; neighbours 1 Bi at 2.71 Å, 1 Hg at 2.73 Å, 4 Cs at 3.84 Å
Volume 321.1 Å³ per formula unit, formation energy -1382 kJ/mol

Cs2LiBiCl6
Space group Fm-3m (No. 225), 40 atoms in the conventional cell
Cell: a = 10.448 Å
Cs ×8 at 0.7500 0.7500 0.2500; neighbours 12 Cl at 3.69 Å
Li ×4 at 0.0000 0.0000 0.0000; neighbours 6 Cl at 2.54 Å
Bi ×4 at 0.0000 0.0000 0.5000; neighbours 6 Cl at 2.68 Å
Cl ×24 at 0.7565 0.0000 0.0000; neighbours 1 Li at 2.54 Å, 1 Bi at 2.68 Å, 4 Cs at 3.69 Å
Volume 285.1 Å³ per formula unit, formation energy -1758 kJ/mol

Relaxed crystal structure (±0.03 eV per atom)

Cs2RbBiCl6
Space group Fm-3m (No. 225), 40 atoms in the conventional cell
Cell: a = 11.391 Å
Cs ×8 at 0.2500 0.2500 0.7500; neighbours 12 Cl at 4.03 Å
Rb ×4 at 0.0000 0.5000 0.0000; neighbours 6 Cl at 3.02 Å
Bi ×4 at 0.0000 0.0000 0.0000; neighbours 6 Cl at 2.67 Å
Cl ×24 at 0.2347 0.0000 0.0000; neighbours 1 Bi at 2.67 Å, 1 Rb at 3.02 Å, 4 Cs at 4.03 Å
Volume 369.5 Å³ per formula unit, formation energy -17.96 eV per formula unit